Relaxed crystal structures (calculated, from a machine-learned potential, ±0.7 kcal/mol per atom)

LiVPO5
Space group P2_12_12_1 (No. 19), 32 atoms in the conventional cell
Cell: a = 5.950 Å, b = 7.184 Å, c = 9.837 Å
Li ×4 at 0.0540 0.0262 0.9282; neighbours 4 O at 1.92–2.07 Å
V ×4 at 0.0802 0.5443 0.0509; neighbours 5 O at 1.60–2.03 Å
P ×4 at 0.2164 0.3528 0.3275; neighbours 4 O at 1.52–1.56 Å
O ×4 at 0.9813 0.7203 0.1865; neighbours 1 P at 1.52 Å, 1 V at 1.93 Å
O ×4 at 0.1321 0.9130 0.4769; neighbours 1 V at 1.60 Å, 1 Li at 1.98 Å
O ×4 at 0.1660 0.5119 0.4292; neighbours 1 P at 1.55 Å, 1 Li at 1.92 Å, 1 V at 1.97 Å
O ×4 at 0.0825 0.7405 0.9024; neighbours 1 P at 1.56 Å, 1 V at 2.03 Å, 1 Li at 2.07 Å
O ×4 at 0.2821 0.4265 0.1877; neighbours 1 P at 1.52 Å, 1 V at 1.99 Å, 1 Li at 2.01 Å
Volume 105.1 Å³ per formula unit, formation energy -469 kcal/mol

---

Li7V3P8O29
Space group C2 (No. 5), 188 atoms in the conventional cell
Cell: a = 16.707 Å, b = 9.656 Å, c = 13.666 Å, β = 90.63 °
Li ×4 at 0.8351 0.0732 0.6851; neighbours 4 O at 1.91–2.04 Å
Li ×4 at 0.6109 0.3061 0.1935; neighbours 4 O at 1.89–2.31 Å
Li ×4 at 0.6658 0.9994 0.8651; neighbours 4 O at 1.80–2.12 Å
Li ×4 at 0.5477 0.2267 0.6866; neighbours 4 O at 1.91–2.08 Å
Li ×4 at 0.6101 0.6989 0.6882; neighbours 4 O at 1.90–2.17 Å
Li ×4 at 0.5483 0.7770 0.1924; neighbours 4 O at 1.90–2.13 Å
Li ×4 at 0.1702 0.9349 0.8044; neighbours 5 O at 1.91–2.41 Å
V ×2 at 0.5000 0.0695 0.5000; neighbours 6 O at 1.94–2.03 Å
V ×2 at 0.5000 0.9317 0.0000; neighbours 6 O at 1.98–2.02 Å
V ×4 at 0.7848 0.7868 0.9961; neighbours 6 O at 1.83–1.99 Å
V ×4 at 0.7152 0.7172 0.5058; neighbours 6 O at 1.80–2.00 Å
P ×4 at 0.8374 0.0765 0.9052; neighbours 4 O at 1.48–1.59 Å
P ×4 at 0.8364 0.9268 0.4066; neighbours 4 O at 1.49–1.60 Å
P ×4 at 0.6155 0.3013 0.4076; neighbours 4 O at 1.49–1.58 Å
P ×4 at 0.6688 0.0020 0.6244; neighbours 4 O at 1.50–1.58 Å
P ×4 at 0.6721 0.0006 0.1246; neighbours 4 O at 1.47–1.59 Å
P ×4 at 0.5458 0.2241 0.9072; neighbours 4 O at 1.49–1.59 Å
P ×4 at 0.6148 0.7036 0.9060; neighbours 4 O at 1.48–1.59 Å
P ×4 at 0.5455 0.7775 0.4090; neighbours 4 O at 1.49–1.60 Å
O ×4 at 0.8773 0.1137 0.1814; neighbours 1 P at 1.48 Å, 2 Li at 1.91–1.97 Å
O ×4 at 0.8326 0.0851 0.4044; neighbours 1 P at 1.53 Å, 1 Li at 1.94 Å, 1 V at 1.95 Å
O ×4 at 0.8744 0.8877 0.6816; neighbours 1 P at 1.49 Å, 2 Li at 1.89 Å
O ×4 at 0.8334 0.9187 0.9024; neighbours 1 P at 1.53 Å, 1 Li at 1.95 Å, 1 V at 1.99 Å
O ×4 at 0.7535 0.1350 0.9245; neighbours 1 P at 1.54 Å, 1 V at 1.94 Å, 1 Li at 2.12 Å
O ×4 at 0.7454 0.0677 0.5824; neighbours 1 P at 1.54 Å, 1 V at 2.00 Å, 1 Li at 2.04 Å
O ×4 at 0.6914 0.2127 0.4267; neighbours 1 P at 1.55 Å, 1 V at 1.80 Å
O ×4 at 0.6248 0.3724 0.6832; neighbours 1 P at 1.49 Å, 2 Li at 1.91 Å
O ×4 at 0.6255 0.3010 0.9084; neighbours 1 P at 1.53 Å, 1 V at 1.98 Å, 1 Li at 2.07 Å
O ×4 at 0.7438 0.9297 0.0681; neighbours 1 P at 1.59 Å, 1 V at 1.83 Å, 1 Li at 2.25 Å
O ×4 at 0.7560 0.8639 0.4283; neighbours 1 P at 1.51 Å, 1 V at 1.90 Å
O ×4 at 0.6680 0.1543 0.0842; neighbours 1 P at 1.58 Å, 1 V at 1.87 Å, 1 Li at 2.31 Å
O ×4 at 0.6740 0.0008 0.7340; neighbours 1 P at 1.50 Å, 1 Li at 1.80 Å
O ×4 at 0.6934 0.9973 0.2293; neighbours 1 P at 1.47 Å, 1 Li at 2.41 Å
O ×4 at 0.5947 0.0831 0.5891; neighbours 1 P at 1.54 Å, 1 V at 1.99 Å, 1 Li at 2.08 Å
O ×4 at 0.6866 0.8011 0.9199; neighbours 1 P at 1.53 Å, 1 V at 1.94 Å, 1 Li at 2.08 Å
O ×4 at 0.6621 0.8474 0.5884; neighbours 1 P at 1.58 Å, 1 V at 1.91 Å, 1 Li at 2.17 Å
O ×4 at 0.5416 0.2128 0.4045; neighbours 1 P at 1.50 Å, 1 Li at 1.94 Å, 1 V at 2.03 Å
O ×2 at 0.5000 0.2830 0.0000; neighbours 2 P at 1.59 Å
O ×4 at 0.5023 0.2523 0.1828; neighbours 1 P at 1.49 Å, 2 Li at 1.89–2.00 Å
O ×4 at 0.5612 0.0701 0.9248; neighbours 1 P at 1.53 Å, 1 V at 1.98 Å, 1 Li at 2.05 Å
O ×4 at 0.5945 0.9269 0.0940; neighbours 1 P at 1.53 Å, 1 V at 2.02 Å, 1 Li at 2.13 Å
O ×4 at 0.5544 0.9305 0.4231; neighbours 1 P at 1.50 Å, 1 V at 1.94 Å
O ×4 at 0.6276 0.7047 0.4144; neighbours 1 P at 1.54 Å, 1 V at 1.92 Å, 1 Li at 1.97 Å
O ×4 at 0.8936 0.8961 0.4986; neighbours 2 P at 1.58–1.60 Å
O ×4 at 0.6263 0.6342 0.1846; neighbours 1 P at 1.48 Å, 2 Li at 1.90–1.98 Å
O ×4 at 0.5387 0.7895 0.9054; neighbours 1 P at 1.52 Å, 1 Li at 1.97 Å, 1 V at 2.00 Å
O ×4 at 0.4983 0.7374 0.6826; neighbours 1 P at 1.49 Å, 2 Li at 1.90–1.92 Å
O ×2 at 0.5000 0.7118 0.5000; neighbours 2 P at 1.60 Å
O ×4 at 0.3917 0.6111 0.9979; neighbours 2 P at 1.59 Å
Volume 551.1 Å³ per formula unit, formation energy -2792 kcal/mol